Crystal structures (computed, ±1.2 kcal/mol per atom)

SnH16N7Se3
Space group P-1 (No. 2), 54 atoms in the conventional cell
Cell: a = 6.600 Å, b = 9.486 Å, c = 9.737 Å, α = 93.70 °, β = 99.43 °, γ = 103.62 °
Sn ×2 at 0.6958 0.6147 0.6257; neighbours 4 Se at 2.46–2.59 Å
H ×2 at 0.4945 0.1537 0.8043; neighbours 1 N at 1.02 Å
H ×2 at 0.8644 0.9601 0.8688; neighbours 1 N at 1.02 Å
H ×2 at 0.4677 0.1761 0.6381; neighbours 1 N at 1.02 Å
H ×2 at 0.7801 0.1223 0.0506; neighbours 1 N at 1.06 Å
H ×2 at 0.8184 0.1934 0.7088; neighbours 1 N at 1.05 Å
H ×2 at 0.0058 0.2131 0.6050; neighbours 1 N at 1.04 Å
H ×2 at 0.2922 0.9553 0.6142; neighbours 1 N at 1.02 Å
H ×2 at 0.5307 0.9245 0.6271; neighbours 1 N at 1.02 Å
H ×2 at 0.0891 0.3269 0.8912; neighbours 1 N at 1.02 Å
H ×2 at 0.8614 0.2770 0.1613; neighbours 1 N at 1.03 Å
H ×2 at 0.5059 0.3066 0.1019; neighbours 1 N at 1.02 Å
H ×2 at 0.6627 0.1359 0.1919; neighbours 1 N at 1.06 Å
H ×2 at 0.8196 0.8924 0.0129; neighbours 1 N at 1.02 Å
H ×2 at 0.9368 0.3588 0.6727; neighbours 1 N at 1.03 Å
H ×2 at 0.6481 0.3308 0.9804; neighbours 1 N at 1.02 Å
H ×2 at 0.2590 0.3384 0.7874; neighbours 1 N at 1.02 Å
Se ×2 at 0.8683 0.8656 0.5893; neighbours 1 Sn at 2.46 Å
Se ×2 at 0.2864 0.5687 0.5779; neighbours 2 Sn at 2.59 Å
Se ×2 at 0.8150 0.5345 0.8541; neighbours 1 Sn at 2.46 Å
N ×2 at 0.7297 0.1957 0.1154; neighbours 3 H at 1.03–1.06 Å, 1 N at 1.44 Å
N ×2 at 0.4345 0.9682 0.6796; neighbours 2 H at 1.02 Å, 1 N at 1.44 Å
N ×2 at 0.9628 0.2588 0.6922; neighbours 3 H at 1.03–1.05 Å, 1 N at 1.44 Å
N ×2 at 0.5702 0.2520 0.0336; neighbours 2 H at 1.02 Å, 1 N at 1.44 Å
N ×2 at 0.5349 0.1218 0.7131; neighbours 2 H at 1.02 Å, 1 N at 1.44 Å
N ×2 at 0.8857 0.9864 0.9744; neighbours 2 H at 1.02 Å, 1 N at 1.46 Å
N ×2 at 0.1284 0.2698 0.8112; neighbours 2 H at 1.02 Å, 1 N at 1.44 Å
Volume 290.5 Å³ per formula unit, formation energy −88 kcal/mol

ZnH12TeN4Se3
Space group Pca2_1 (No. 29), 84 atoms in the conventional cell
Cell: a = 13.206 Å, b = 6.580 Å, c = 13.046 Å
Zn ×4 at 0.7723 0.9709 0.4375; neighbours 4 N at 2.01–2.03 Å
Te ×4 at 0.5528 0.3914 0.2315; neighbours 3 Se at 2.49 Å
H ×4 at 0.7479 0.7091 0.2855; neighbours 1 N at 1.02 Å
H ×4 at 0.6886 0.9231 0.2638; neighbours 1 N at 1.02 Å
H ×4 at 0.8133 0.9090 0.2506; neighbours 1 N at 1.02 Å
H ×4 at 0.6161 0.9752 0.5686; neighbours 1 N at 1.02 Å
H ×4 at 0.6008 0.1299 0.4714; neighbours 1 N at 1.02 Å
H ×4 at 0.5866 0.8831 0.4555; neighbours 1 N at 1.02 Å
H ×4 at 0.9009 0.2758 0.4132; neighbours 1 N at 1.02 Å
H ×4 at 0.7941 0.3172 0.3532; neighbours 1 N at 1.02 Å
H ×4 at 0.8007 0.3425 0.4792; neighbours 1 N at 1.02 Å
H ×4 at 0.9185 0.7275 0.4854; neighbours 1 N at 1.02 Å
H ×4 at 0.8997 0.8853 0.5808; neighbours 1 N at 1.02 Å
H ×4 at 0.8248 0.6899 0.5651; neighbours 1 N at 1.02 Å
Se ×4 at 0.5685 0.4884 0.4153; neighbours 1 Te at 2.49 Å
Se ×4 at 0.7321 0.3783 0.1722; neighbours 1 Te at 2.49 Å
Se ×4 at 0.5033 0.0267 0.2378; neighbours 1 Te at 2.49 Å
N ×4 at 0.7534 0.8628 0.2941; neighbours 3 H at 1.02 Å, 1 Zn at 2.02 Å
N ×4 at 0.6289 0.9908 0.4919; neighbours 3 H at 1.02 Å, 1 Zn at 2.03 Å
N ×4 at 0.8244 0.2570 0.4186; neighbours 3 H at 1.02 Å, 1 Zn at 2.02 Å
N ×4 at 0.8632 0.8008 0.5262; neighbours 3 H at 1.02 Å, 1 Zn at 2.01 Å
Volume 283.4 Å³ per formula unit, formation energy −170 kcal/mol

ZnH6N2Se4
Space group P2_1 (No. 4), 26 atoms in the conventional cell
Cell: a = 5.763 Å, b = 11.304 Å, c = 6.353 Å, β = 113.84 °
Zn ×2 at 0.3335 0.2401 0.3860; neighbours 2 N at 2.04 Å, 2 Se at 2.43 Å
H ×2 at 0.7853 0.3168 0.4936; neighbours 1 N at 1.02 Å
H ×2 at 0.6946 0.2584 0.2380; neighbours 1 N at 1.02 Å
H ×2 at 0.8045 0.1737 0.4653; neighbours 1 N at 1.02 Å
H ×2 at 0.5287 0.3862 0.7277; neighbours 1 N at 1.02 Å
H ×2 at 0.2808 0.3255 0.7485; neighbours 1 N at 1.02 Å
H ×2 at 0.2436 0.4316 0.5619; neighbours 1 N at 1.02 Å
Se ×2 at 0.0387 0.3131 0.0133; neighbours 1 Se at 2.36 Å, 1 Zn at 2.43 Å
Se ×2 at 0.1163 0.5174 0.0832; neighbours 2 Se at 2.34–2.36 Å
Se ×2 at 0.5291 0.5577 0.1190; neighbours 2 Se at 2.34–2.37 Å
Se ×2 at 0.2194 0.0470 0.4808; neighbours 1 Se at 2.37 Å, 1 Zn at 2.43 Å
N ×2 at 0.6935 0.2459 0.3965; neighbours 3 H at 1.02 Å, 1 Zn at 2.05 Å
N ×2 at 0.3481 0.3582 0.6340; neighbours 3 H at 1.02 Å, 1 Zn at 2.04 Å
Volume 189.3 Å³ per formula unit, formation energy −108 kcal/mol

SrHN
Space group Pnma (No. 62), 12 atoms in the conventional cell
Cell: a = 7.495 Å, b = 3.936 Å, c = 5.547 Å
Sr ×4 at 0.8525 0.7500 0.6939; neighbours 6 N at 2.56–3.00 Å
H ×4 at 0.5144 0.2500 0.6078; neighbours 1 N at 1.03 Å
N ×4 at 0.6152 0.2500 0.7339; neighbours 1 H at 1.03 Å, 6 Sr at 2.56–3.00 Å
Volume 40.9 Å³ per formula unit, formation energy −53 kcal/mol

SrH4N2
Space group I4_1/amd (No. 141), 28 atoms in the conventional cell, origin choice 2
Cell: a = 5.433 Å, c = 10.990 Å
Sr ×4 at 0.5000 0.2500 0.1250; neighbours 6 N at 2.61–2.72 Å
H ×16 at 0.1480 0.7500 0.3301; neighbours 1 N at 1.02 Å
N ×8 at 0.5000 0.2500 0.3624; neighbours 2 H at 1.02 Å, 3 Sr at 2.61–2.72 Å
Volume 81.1 Å³ per formula unit, formation energy −97 kcal/mol

ZnH8TeN4
Space group Pc (No. 7), 56 atoms in the conventional cell
Cell: a = 6.709 Å, b = 7.477 Å, c = 13.435 Å, β = 117.61 °
Zn ×2 at 0.2731 0.0926 0.7653; neighbours 2 N at 2.07–2.09 Å, 2 Te at 2.60–2.67 Å
Zn ×2 at 0.4236 0.4040 0.5319; neighbours 3 N at 2.07–2.09 Å, 1 Te at 2.56 Å
Te ×2 at 0.2130 0.8635 0.4464; neighbours 1 H at 1.66 Å, 1 Zn at 2.67 Å
Te ×2 at 0.3516 0.4030 0.7033; neighbours 2 Zn at 2.56–2.60 Å
H ×2 at 0.6491 0.9399 0.7896; neighbours 1 N at 1.02 Å
H ×2 at 0.7076 0.0017 0.6393; neighbours 1 N at 1.02 Å
H ×2 at 0.2078 0.3878 0.3168; neighbours 1 N at 1.03 Å
H ×2 at 0.5757 0.6384 0.4388; neighbours 1 N at 1.02 Å
H ×2 at 0.5920 0.8662 0.8895; neighbours 1 N at 1.03 Å
H ×2 at 0.9583 0.5648 0.3482; neighbours 1 N at 1.02 Å
H ×2 at 0.4648 0.7834 0.7624; neighbours 1 N at 1.02 Å
H ×2 at 0.8030 0.2504 0.6178; neighbours 1 N at 1.02 Å
H ×2 at 0.9802 0.0144 0.8989; neighbours 1 Te at 1.66 Å
H ×2 at 0.8346 0.4029 0.2579; neighbours 1 N at 1.02 Å
H ×2 at 0.7771 0.4288 0.4345; neighbours 1 N at 1.03 Å
H ×2 at 0.1309 0.2175 0.3692; neighbours 1 N at 1.02 Å
H ×2 at 0.0623 0.8324 0.6286; neighbours 1 N at 1.02 Å
H ×2 at 0.9382 0.0190 0.5706; neighbours 1 N at 1.02 Å
H ×2 at 0.7387 0.7935 0.6138; neighbours 1 N at 1.03 Å
H ×2 at 0.9450 0.4518 0.5694; neighbours 1 N at 1.03 Å
N ×2 at 0.1534 0.3525 0.3739; neighbours 2 H at 1.02 Å, 1 N at 1.44 Å, 1 Zn at 2.09 Å
N ×2 at 0.6429 0.4163 0.0174; neighbours 1 H at 1.02 Å, 1 N at 1.45 Å, 1 Zn at 2.07 Å
N ×2 at 0.8186 0.8983 0.6679; neighbours 2 H at 1.02–1.03 Å, 1 N at 1.46 Å
N ×2 at 0.6978 0.2681 0.5340; neighbours 1 H at 1.02 Å, 1 N at 1.45 Å, 1 Zn at 2.09 Å
N ×2 at 0.0025 0.9488 0.6442; neighbours 2 H at 1.02 Å, 1 N at 1.46 Å, 1 Zn at 2.09 Å
N ×2 at 0.5214 0.9005 0.8055; neighbours 3 H at 1.02 Å, 1 Zn at 2.07 Å
N ×2 at 0.9344 0.4297 0.3408; neighbours 2 H at 1.02 Å, 1 N at 1.44 Å
N ×2 at 0.7777 0.4359 0.5114; neighbours 2 H at 1.03 Å, 2 N at 1.45 Å
Volume 149.3 Å³ per formula unit, formation energy −19 kcal/mol

Zn2H24Te15N8
Space group P2_1/c (No. 14), 98 atoms in the conventional cell
Cell: a = 9.673 Å, b = 12.731 Å, c = 13.095 Å, β = 95.58 °
Zn ×4 at 0.7451 0.0121 0.2707; neighbours 4 N at 2.02 Å
Te ×4 at 0.2498 0.8027 0.4337; neighbours 1 Te at 2.77 Å
Te ×4 at 0.3490 0.0067 0.4276; neighbours 2 Te at 2.77–2.81 Å
Te ×4 at 0.2211 0.0778 0.2380; neighbours 2 Te at 2.76–2.81 Å
Te ×4 at 0.2581 0.8983 0.1264; neighbours 3 Te at 2.76–3.26 Å
Te ×4 at 0.0401 0.7821 0.2075; neighbours 2 Te at 2.86 Å
Te ×4 at 0.8997 0.7693 0.0052; neighbours 2 Te at 2.78–2.86 Å
Te ×4 at 0.6139 0.7766 0.0135; neighbours 2 Te at 2.78–3.05 Å
Te ×2 at 0.5000 0.0000 0.0000; neighbours 4 Te at 3.05–3.26 Å
H ×4 at 0.9948 0.0114 0.3561; neighbours 1 N at 1.02 Å
H ×4 at 0.9001 0.9400 0.4279; neighbours 1 N at 1.02 Å
H ×4 at 0.8953 0.0693 0.4344; neighbours 1 N at 1.02 Å
H ×4 at 0.6435 0.1936 0.2243; neighbours 1 N at 1.02 Å
H ×4 at 0.6056 0.1670 0.3413; neighbours 1 N at 1.02 Å
H ×4 at 0.5140 0.1152 0.2419; neighbours 1 N at 1.02 Å
H ×4 at 0.6417 0.8319 0.2139; neighbours 1 N at 1.02 Å
H ×4 at 0.5256 0.8985 0.2685; neighbours 1 N at 1.02 Å
H ×4 at 0.6462 0.8370 0.3400; neighbours 1 N at 1.02 Å
H ×4 at 0.7796 0.0342 0.0791; neighbours 1 N at 1.02 Å
H ×4 at 0.9068 0.9626 0.1326; neighbours 1 N at 1.02 Å
H ×4 at 0.9107 0.0899 0.1474; neighbours 1 N at 1.02 Å
N ×4 at 0.9011 0.0073 0.3855; neighbours 3 H at 1.02 Å, 1 Zn at 2.03 Å
N ×4 at 0.6124 0.1351 0.2706; neighbours 3 H at 1.02 Å, 1 Zn at 2.03 Å
N ×4 at 0.6287 0.8804 0.2744; neighbours 3 H at 1.02 Å, 1 Zn at 2.02 Å
N ×4 at 0.8465 0.0264 0.1437; neighbours 3 H at 1.02 Å, 1 Zn at 2.02 Å
Volume 802.4 Å³ per formula unit, formation energy −299 kcal/mol

ZnH8TeN4
Space group P2_1 (No. 4), 56 atoms in the conventional cell
Cell: a = 7.164 Å, b = 11.401 Å, c = 7.345 Å, β = 101.28 °
Zn ×2 at 0.5626 0.2599 0.0992; neighbours 2 N at 2.08–2.10 Å, 2 Te at 2.58–2.62 Å
Zn ×2 at 0.0915 0.3319 0.3286; neighbours 2 N at 2.08 Å, 2 Te at 2.58 Å
Te ×2 at 0.1902 0.2535 0.0322; neighbours 2 Zn at 2.58–2.62 Å
Te ×2 at 0.7511 0.3775 0.3754; neighbours 2 Zn at 2.58 Å
H ×2 at 0.5712 0.2874 0.7517; neighbours 1 N at 1.03 Å
H ×2 at 0.7937 0.2825 0.8672; neighbours 1 N at 1.02 Å
H ×2 at 0.7517 0.4731 0.9748; neighbours 1 N at 1.02 Å
H ×2 at 0.7413 0.4642 0.7495; neighbours 1 N at 1.02 Å
H ×2 at 0.5471 0.0334 0.1042; neighbours 1 N at 1.03 Å
H ×2 at 0.6625 0.0715 0.9391; neighbours 1 N at 1.03 Å
H ×2 at 0.8641 0.9700 0.1434; neighbours 1 N at 1.02 Å
H ×2 at 0.9301 0.1070 0.1751; neighbours 1 N at 1.02 Å
H ×2 at 0.3964 0.4569 0.4449; neighbours 1 N at 1.02 Å
H ×2 at 0.2331 0.4964 0.5668; neighbours 1 N at 1.03 Å
H ×2 at 0.0730 0.5713 0.2542; neighbours 1 N at 1.02 Å
H ×2 at 0.2250 0.6508 0.3977; neighbours 1 N at 1.02 Å
H ×2 at 0.1155 0.1308 0.5043; neighbours 1 N at 1.02 Å
H ×2 at 0.1524 0.2352 0.6598; neighbours 1 N at 1.02 Å
H ×2 at 0.4282 0.1908 0.4481; neighbours 1 N at 1.02 Å
H ×2 at 0.4110 0.1052 0.6242; neighbours 1 N at 1.02 Å
N ×2 at 0.6627 0.3179 0.8671; neighbours 2 H at 1.02 Å, 1 N at 1.44 Å, 1 Zn at 2.08 Å
N ×2 at 0.6716 0.4434 0.8535; neighbours 2 H at 1.02 Å, 1 N at 1.44 Å
N ×2 at 0.6529 0.0865 0.0745; neighbours 2 H at 1.03 Å, 1 N at 1.45 Å, 1 Zn at 2.10 Å
N ×2 at 0.8278 0.0487 0.1943; neighbours 2 H at 1.02 Å, 1 N at 1.45 Å
N ×2 at 0.2558 0.4759 0.4362; neighbours 2 H at 1.02 Å, 1 N at 1.45 Å, 1 Zn at 2.08 Å
N ×2 at 0.2128 0.5772 0.3165; neighbours 2 H at 1.02 Å, 1 N at 1.45 Å
N ×2 at 0.1856 0.2083 0.5372; neighbours 2 H at 1.02 Å, 1 N at 1.44 Å, 1 Zn at 2.09 Å
N ×2 at 0.3876 0.1884 0.5735; neighbours 2 H at 1.02 Å, 1 N at 1.44 Å
Volume 147.1 Å³ per formula unit, formation energy −45 kcal/mol